## Lowest-energy products of mixtures of solids, 0 K (calculated)

Eu2O3 + As2O5 = 2 EuAsO4   -88 ± 5 kcal/mol
WSe2 + Gd2Se3: no products of lower energy found
3 WS2 + 4 Y = 3 W + 2 Y2S3   -376 ± 10 kcal/mol
In2O3 + 2 Ga = 2 In + Ga2O3   -41 ± 3 kcal/mol
Y2Se3 + H2Se = H2 + 2 YSe2   -1 ± 10 kcal/mol
MnBr2 + ZnBr2: no products of lower energy found